## Crystal structures (calculated, from a machine-learned potential, ±1.5 kcal/mol per atom)

### Sr2NiOsO6
Space group I4/m (No. 87), 20 atoms in the conventional cell
Cell: a = 5.461 Å, c = 8.002 Å
Sr ×4 at 0.0000 0.5000 0.2500
Ni ×2 at 0.5000 0.5000 0.5000
Os ×2 at 0.0000 0.0000 0.5000
O ×8 at 0.7831 0.7019 0.0000
O ×4 at 0.0000 0.0000 0.2570
Volume 119.3 Å³ per formula unit, formation energy −476 kcal/mol

### Ti5FeSb2
Space group I4/mcm (No. 140), 32 atoms in the conventional cell
Cell: a = 10.381 Å, c = 5.125 Å
Ti ×16 at 0.2058 0.0716 0.0000
Ti ×4 at 0.5000 0.0000 0.2500
Fe ×4 at 0.0000 0.0000 0.2500
Sb ×8 at 0.3363 0.8363 0.0000
Volume 138.1 Å³ per formula unit, formation energy −88 kcal/mol

### MgCoRe2O8
Space group C2/m (No. 12), 24 atoms in the conventional cell
Cell: a = 8.829 Å, b = 6.127 Å, c = 5.416 Å, β = 97.05 °
Mg ×2 at 0.5000 0.5000 0.0000
Co ×2 at 0.5000 0.5000 0.5000
Re ×4 at 0.6215 0.0000 0.1672
O ×4 at 0.6177 0.0000 0.8308
O ×8 at 0.5992 0.2758 0.2673
O ×4 at 0.1681 0.0000 0.7816
Volume 145.4 Å³ per formula unit, formation energy −455 kcal/mol

### SrUH2P2O10
Space group P-1 (No. 2), 32 atoms in the conventional cell
Cell: a = 7.517 Å, b = 8.400 Å, c = 8.819 Å, α = 100.53 °, β = 108.86 °, γ = 106.76 °
Sr ×2 at 0.3112 0.2358 0.8948
U ×2 at 0.2313 0.8211 0.4728
P ×2 at 0.2315 0.0593 0.2344
P ×2 at 0.3011 0.4956 0.6660
H ×2 at 0.1923 0.2079 0.2867
H ×2 at 0.3735 0.4548 0.5430
O ×2 at 0.2661 0.0582 0.0772
O ×2 at 0.4151 0.0643 0.3837
O ×2 at 0.4604 0.5239 0.8363
O ×2 at 0.2515 0.6571 0.6501
O ×2 at 0.0616 0.9009 0.2276
O ×2 at 0.2196 0.9890 0.6255
O ×2 at 0.2644 0.6622 0.3331
O ×2 at 0.8855 0.6649 0.3702
O ×2 at 0.9434 0.5374 0.0024
O ×2 at 0.7021 0.2255 0.0243
Volume 240.3 Å³ per formula unit, formation energy −764 kcal/mol